## Relaxed crystal structures (computed, ±1.2 kcal/mol per atom)

Li7Sn3
Space group P2_1/m (No. 11), 20 atoms in the conventional cell
Cell: a = 8.478 Å, b = 4.683 Å, c = 9.334 Å, β = 106.04 °
Li ×2 at 0.3963 0.7500 0.2236; neighbours 4 Li at 2.77–2.82 Å, 4 Sn at 2.78–2.86 Å
Li ×2 at 0.0060 0.7500 0.6284; neighbours 4 Li at 2.76–2.84 Å, 5 Sn at 2.85–3.23 Å
Li ×2 at 0.9966 0.7500 0.1217; neighbours 4 Sn at 2.78–2.83 Å, 4 Li at 2.82–2.89 Å
Li ×2 at 0.7965 0.7500 0.8185; neighbours 8 Li at 2.82–2.95 Å, 6 Sn at 3.21–3.30 Å
Li ×2 at 0.8151 0.7500 0.3335; neighbours 6 Li at 2.76–2.88 Å, 5 Sn at 2.94–3.33 Å
Li ×2 at 0.6002 0.7500 0.0344; neighbours 5 Li at 2.79–2.95 Å, 6 Sn at 2.87–3.28 Å
Li ×2 at 0.5987 0.7500 0.5135; neighbours 5 Li at 2.77–2.88 Å, 6 Sn at 2.88–3.27 Å
Sn ×2 at 0.4020 0.7500 0.7249; neighbours 12 Li at 2.86–3.25 Å, 2 Sn at 2.92 Å
Sn ×2 at 0.1970 0.7500 0.4165; neighbours 13 Li at 2.79–3.33 Å, 1 Sn at 2.92 Å
Sn ×2 at 0.1977 0.7500 0.9314; neighbours 11 Li at 2.78–3.30 Å, 1 Sn at 2.93 Å
Volume 178.1 Å³ per formula unit, formation energy -98 kcal/mol

Li5Sn2
Space group R-3m (No. 166), 21 atoms in the conventional cell
Cell: a = 4.678 Å, c = 19.543 Å
Li ×3 at 0.6667 0.3333 0.8333; neighbours 8 Li at 2.84 Å, 6 Sn at 3.26 Å
Li ×6 at 0.6667 0.3333 0.6879; neighbours 5 Li at 2.75–2.84 Å, 6 Sn at 2.89–3.27 Å
Li ×6 at 0.3333 0.6667 0.8803; neighbours 4 Sn at 2.74–2.85 Å, 4 Li at 2.75–2.85 Å
Sn ×6 at 0.3333 0.6667 0.7399; neighbours 13 Li at 2.74–3.27 Å, 1 Sn at 2.86 Å
Volume 123.5 Å³ per formula unit, formation energy -69 kcal/mol

Li7Sn2
Space group Cmmm (No. 65), 36 atoms in the conventional cell
Cell: a = 9.706 Å, b = 13.682 Å, c = 4.688 Å
Li ×2 at 0.5000 0.5000 0.5000; neighbours 4 Sn at 2.82 Å, 4 Li at 2.82 Å
Li ×2 at 0.0000 0.5000 0.0000; neighbours 8 Li at 2.67–2.79 Å, 2 Sn at 3.29 Å
Li ×4 at 0.1562 0.5000 0.5000; neighbours 5 Li at 2.65–3.03 Å, 4 Sn at 2.91–2.94 Å
Li ×4 at 0.0000 0.1745 0.0000; neighbours 6 Li at 2.73–2.97 Å, 4 Sn at 2.85–3.06 Å
Li ×8 at 0.3139 0.6579 0.5000; neighbours 7 Li at 2.65–2.97 Å, 4 Sn at 2.85–3.20 Å
Li ×8 at 0.1576 0.6602 0.0000; neighbours 6 Li at 2.67–3.06 Å, 3 Sn at 2.81 Å
Sn ×4 at 0.3394 0.5000 0.0000; neighbours 13 Li at 2.81–3.29 Å, 1 Sn at 3.12 Å
Sn ×4 at 0.0000 0.3186 0.5000; neighbours 12 Li at 2.81–3.06 Å
Volume 155.6 Å³ per formula unit, formation energy -83 kcal/mol

LiSn
Space group P2/m (No. 10), 6 atoms in the conventional cell
Cell: a = 5.140 Å, b = 3.147 Å, c = 7.655 Å, β = 104.87 °
Li ×2 at 0.7252 0.5000 0.6731; neighbours 8 Sn at 2.95–3.08 Å, 4 Li at 3.01–3.15 Å
Li ×1 at 0.5000 0.5000 0.0000; neighbours 8 Sn at 3.01–3.05 Å, 4 Li at 3.01–3.15 Å
Sn ×2 at 0.7645 0.0000 0.3400; neighbours 8 Li at 2.95–3.08 Å, 4 Sn at 2.97–3.15 Å
Sn ×1 at 0.0000 0.0000 0.0000; neighbours 8 Li at 2.99–3.01 Å, 4 Sn at 3.14 Å
Volume 39.9 Å³ per formula unit, formation energy -16 kcal/mol

---

## Relaxed crystal structure

Li2SrSn
Space group Fm-3m (No. 225), 16 atoms in the conventional cell
Cell: a = 7.103 Å
Sr ×4 at 0.5000 0.0000 0.0000; neighbours 8 Li at 3.08 Å, 6 Sn at 3.55 Å
Li ×8 at 0.2500 0.2500 0.7500; neighbours 4 Sn at 3.08 Å, 4 Sr at 3.08 Å
Sn ×4 at 0.0000 0.0000 0.0000; neighbours 8 Li at 3.08 Å, 6 Sr at 3.55 Å
Volume 89.6 Å³ per formula unit, formation energy -50 kcal/mol
Same arrangement of atoms: YbSmHg2, YLuIn2, SmDyZn2, TbHoHg2